## Relaxed crystal structures (calculated, ±5 kJ/mol per atom)

### SrRuO3
Space group Imma (No. 74), 20 atoms in the conventional cell
Cell: a = 5.495 Å, b = 7.777 Å, c = 5.592 Å
Sr ×4 at 0.0000 0.7500 0.0036
Ru ×4 at 0.5000 0.0000 0.0000
O ×8 at 0.2500 0.0349 0.7500
O ×4 at 0.5000 0.2500 0.0642
Volume 59.7 Å³ per formula unit, formation energy -954 kJ/mol

---

### LiCuF2
Space group R-3m (No. 166), 12 atoms in the conventional cell
Cell: a = 2.912 Å, c = 17.265 Å
Li ×3 at 0.6667 0.3333 0.8333
Cu ×3 at 0.0000 0.0000 0.0000
F ×6 at 0.3333 0.6667 0.7717
Volume 42.3 Å³ per formula unit, formation energy -866 kJ/mol

---

### Mn2RuC6N6
Space group P-31m (No. 162), 15 atoms in the conventional cell
Cell: a = 6.074 Å, c = 6.721 Å
Mn ×2 at 0.6667 0.3333 0.5000
Ru ×1 at 0.0000 0.0000 0.0000
C ×6 at 0.0000 0.7421 0.8142
N ×6 at 0.3913 0.0000 0.3124
Volume 214.7 Å³ per formula unit, formation energy 12 kJ/mol

---

### Eu3Nb
Space group P6_3/mmc (No. 194), 8 atoms in the conventional cell
Cell: a = 7.223 Å, c = 5.676 Å
Eu ×6 at 0.1750 0.3501 0.2500
Nb ×2 at 0.3333 0.6667 0.7500
Volume 128.2 Å³ per formula unit, formation energy 255 kJ/mol

---

### La4B4I5
Space group C2/m (No. 12), 26 atoms in the conventional cell
Cell: a = 19.122 Å, b = 4.340 Å, c = 10.240 Å, β = 109.19 °
La ×4 at 0.0127 0.5000 0.2551
La ×4 at 0.1379 0.0000 0.0681
B ×4 at 0.0000 0.3156 0.0000
B ×4 at 0.4959 0.5000 0.9031
I ×4 at 0.1909 0.5000 0.3218
I ×4 at 0.3306 0.0000 0.1512
I ×2 at 0.0000 0.0000 0.5000
Volume 401.3 Å³ per formula unit, formation energy -1558 kJ/mol

---

### MgY4Bi4O12
Space group P1 (No. 1), 21 atoms in the conventional cell
Cell: a = 5.656 Å, b = 5.681 Å, c = 10.985 Å, α = 88.82 °, β = 88.44 °, γ = 85.36 °
Y ×1 at 0.9452 0.9467 0.2536
Y ×1 at 0.4334 0.5311 0.7359
Y ×1 at 0.5438 0.4500 0.2597
Y ×1 at 0.9867 0.0192 0.7091
Mg ×1 at 0.7492 0.3551 0.9522
Bi ×1 at 0.9815 0.5075 0.4757
Bi ×1 at 0.4631 0.9774 0.5101
Bi ×1 at 0.4629 0.9887 0.0570
Bi ×1 at 0.1105 0.6109 0.0110
O ×1 at 0.2885 0.2352 0.6460
O ×1 at 0.7973 0.2246 0.3733
O ×1 at 0.1579 0.8059 0.8454
O ×1 at 0.6920 0.7247 0.1425
O ×1 at 0.7130 0.7192 0.3874
O ×1 at 0.2094 0.7565 0.5860
O ×1 at 0.7534 0.1975 0.1129
O ×1 at 0.4173 0.4259 0.9378
O ×1 at 0.7775 0.3228 0.7779
O ×1 at 0.2900 0.1415 0.2097
O ×1 at 0.6797 0.8186 0.6444
O ×1 at 0.1934 0.6265 0.3295
Volume 351.6 Å³ per formula unit, formation energy -4903 kJ/mol


## Relaxed crystal structure (±0.03 eV/atom)

Al2Se3
Space group I4_1/amd (No. 141), 80 atoms in the conventional cell, origin choice 2
Cell: a = 7.395 Å, c = 31.362 Å
Al ×8 at 0.5000 0.7500 0.0452; neighbours 4 Se at 2.39 Å
Al ×16 at 0.5000 0.9771 0.1679; neighbours 6 Se at 2.46–2.64 Å
Al ×8 at 0.0000 0.0000 0.0000; neighbours 6 Se at 2.48–2.57 Å
Se ×16 at 0.5000 0.9917 0.2493; neighbours 4 Al at 2.39–2.57 Å
Se ×16 at 0.7707 0.2500 0.3368; neighbours 4 Al at 2.39–2.64 Å
Se ×16 at 0.0000 0.4923 0.0790; neighbours 3 Al at 2.46–2.48 Å
Volume 107.2 Å³ per formula unit, formation energy -1.038 eV/atom